# Relaxed crystal structure (calculated, ±0.03 eV per atom)

KAl9O14
Space group P2_1/c (No. 14), 48 atoms in the conventional cell
Cell: a = 8.171 Å, b = 7.655 Å, c = 9.661 Å, β = 121.75 °
K ×2 at 0.5000 0.5000 0.5000
Al ×4 at 0.6738 0.9977 0.6716
Al ×2 at 0.0000 0.0000 0.0000
Al ×4 at 0.2707 0.6655 0.1217
Al ×4 at 0.0657 0.1766 0.7216
Al ×4 at 0.6760 0.8113 0.4075
O ×4 at 0.7538 0.7940 0.6147
O ×4 at 0.0929 0.7864 0.9615
O ×4 at 0.4205 0.7923 0.2903
O ×4 at 0.9276 0.0828 0.7888
O ×4 at 0.5958 0.0626 0.4491
O ×4 at 0.7453 0.6021 0.3745
O ×4 at 0.7935 0.9582 0.3321
Volume 256.9 Å³ per formula unit, formation energy -81.33 eV per formula unit